## CuTiP2O8 polymorphs (computed, ±8 kJ/mol)

1) P1, 141.8 Å³ per formula unit, relative energy 16.7 kJ/mol
   Ti: 6 O at 1.83–2.13 Å
   Cu: 6 O at 1.90–2.43 Å
   P: 4 O at 1.47–1.57 Å
   O: 1 P at 1.47–1.57 Å, 0 to 1 Ti at 1.83–2.13 Å, 0 to 2 Cu at 1.90–2.43 Å

2) P2_1/m, 137.3 Å³ per formula unit, relative energy 0.0 kJ/mol
   Ti: 6 O at 1.89–2.04 Å
   Cu: 4 O at 1.87–2.05 Å
   P: 4 O at 1.49–1.56 Å
   O: 1 P at 1.49–1.56 Å, 0 to 1 Ti at 1.89–2.04 Å, 0 to 1 Cu at 1.87–2.05 Å

## MgCuTi3O8 polymorphs (±7 meV/atom)

1) C2, 143.1 Å³ per formula unit, energy above the lowest 74 meV/atom; a = 5.552 Å, b = 5.552 Å, c = 9.284 Å, β = 90.6 °
   Mg: 6 O at 1.97–2.11 Å
   Ti: 6 O at 1.77–2.26 Å
   Cu: 4 O at 2.00–2.02 Å
   O: 1 to 3 Ti at 1.77–2.26 Å, 0 to 2 Mg at 1.97–2.11 Å, 0 to 2 Cu at 2.00–2.02 Å

2) P1, 141.8 Å³ per formula unit, energy above the lowest 23 meV/atom; a = 3.833 Å, b = 3.930 Å, c = 9.413 Å, α = 90.9 °, β = 90.4 °, γ = 90.1 °
   Mg: 5 O at 1.96–2.24 Å
   Ti: 6 O at 1.71–2.21 Å, 0 to 1 Ti at 2.90 Å
   Cu: 5 O at 1.96–2.05 Å
   O: 1 to 3 Ti at 1.71–2.21 Å, 0 to 2 Mg at 1.96–2.24 Å, 0 to 2 Cu at 1.96–2.05 Å

3) P1, 144.2 Å³ per formula unit, energy above the lowest 0 meV/atom; a = 3.754 Å, b = 3.949 Å, c = 9.729 Å, α = 88.7 °, β = 90.0 °, γ = 89.9 °
   Mg: 6 O at 1.98–2.43 Å
   Ti: 6 O at 1.72–2.26 Å, 0 to 1 Ti at 2.88 Å
   Cu: 4 O at 1.87–1.95 Å
   O: 1 to 3 Ti at 1.72–2.26 Å, 0 to 2 Mg at 1.98–2.43 Å, 0 to 2 Cu at 1.87–1.95 Å

## Mg14CuTiO16 polymorphs

A) Pmmm, 299.0 Å³ per formula unit, relative energy 0 meV/atom; a = 4.190 Å, b = 8.444 Å, c = 8.452 Å
   Mg: 6 O at 1.99–2.20 Å
   Ti: 6 O at 1.93–2.11 Å
   Cu: 6 O at 2.09–2.29 Å
   O: 4 to 6 Mg at 1.99–2.20 Å, 0 to 2 Cu at 2.09–2.29 Å, 0 to 2 Ti at 1.93–2.11 Å
B) Pmmm, 299.1 Å³ per formula unit, relative energy 11 meV/atom; a = 4.192 Å, b = 8.418 Å, c = 8.477 Å
   Mg: 6 O at 1.96–2.21 Å
   Ti: 6 O at 2.00–2.10 Å
   Cu: 6 O at 2.10–2.28 Å
   O: 4 to 6 Mg at 1.96–2.21 Å, 0 to 2 Cu at 2.10–2.28 Å, 0 to 2 Ti at 2.00–2.10 Å